## Crystal structures (calculated, machine-learned potential, ±0.03 eV per atom)

NaMg14BO15
Space group Pm (No. 6), 31 atoms in the conventional cell
Cell: a = 4.257 Å, b = 8.342 Å, c = 8.424 Å, β = 90.48 °
Na ×1 at 0.0000 0.0000 0.9983; neighbours 5 O at 2.13–2.34 Å
Mg ×1 at 0.0049 0.5000 0.0031; neighbours 6 O at 1.96–2.22 Å
Mg ×1 at 0.0010 0.0000 0.5098; neighbours 3 O at 1.96–2.13 Å
Mg ×2 at 0.5001 0.2457 0.0006; neighbours 6 O at 2.05–2.15 Å
Mg ×2 at 0.5049 0.2627 0.4993; neighbours 6 O at 2.02–2.30 Å
Mg ×1 at 0.4984 0.0000 0.7509; neighbours 4 O at 2.07–2.12 Å
Mg ×1 at 0.4959 0.5000 0.7565; neighbours 6 O at 2.05–2.32 Å
Mg ×1 at 0.5008 0.0000 0.2487; neighbours 6 O at 2.08–2.14 Å
Mg ×1 at 0.5170 0.5000 0.2446; neighbours 6 O at 1.99–2.15 Å
Mg ×2 at 0.9974 0.2688 0.7531; neighbours 5 O at 1.93–2.24 Å
Mg ×2 at 0.0009 0.2458 0.2451; neighbours 6 O at 2.02–2.19 Å
B ×1 at 0.0830 0.5000 0.4463; neighbours 4 O at 1.45–1.57 Å
O ×1 at 0.9967 0.5000 0.7708; neighbours 5 Mg at 1.93–2.13 Å
O ×1 at 0.0008 0.0000 0.2767; neighbours 5 Mg at 1.96–2.14 Å, 1 Na at 2.34 Å
O ×1 at 0.0149 0.5000 0.2662; neighbours 1 B at 1.54 Å, 5 Mg at 2.13–2.22 Å
O ×2 at 0.4973 0.2541 0.7451; neighbours 6 Mg at 2.05–2.15 Å
O ×2 at 0.5012 0.2498 0.2532; neighbours 6 Mg at 2.08–2.13 Å
O ×1 at 0.5000 0.0000 0.9965; neighbours 4 Mg at 2.05–2.12 Å, 2 Na at 2.13 Å
O ×1 at 0.5038 0.5000 0.0078; neighbours 6 Mg at 1.99–2.13 Å
O ×1 at 0.5013 0.0000 0.5010; neighbours 6 Mg at 2.10–2.19 Å
O ×1 at 0.4172 0.5000 0.4832; neighbours 1 B at 1.45 Å, 4 Mg at 2.02–2.32 Å
O ×2 at 0.0002 0.2623 0.0054; neighbours 5 Mg at 1.98–2.13 Å, 1 Na at 2.19 Å
O ×2 at 0.9801 0.3256 0.4928; neighbours 1 B at 1.57 Å, 4 Mg at 2.09–2.30 Å
Volume 299.1 Å³ per formula unit, formation energy -86.38 eV per formula unit

NaMg6BO7
Space group Cm (No. 8), 30 atoms in the conventional cell
Cell: a = 6.272 Å, b = 6.213 Å, c = 7.812 Å, β = 90.09 °
Na ×2 at 0.4922 0.5000 0.0016; neighbours 6 O at 2.20–2.56 Å
Mg ×2 at 0.9996 0.5000 0.0014; neighbours 5 O at 2.00–2.22 Å
Mg ×2 at 0.0015 0.5000 0.4941; neighbours 5 O at 1.96–2.31 Å
Mg ×4 at 0.7401 0.2606 0.2545; neighbours 4 O at 1.98–2.51 Å
Mg ×4 at 0.7399 0.2602 0.7455; neighbours 6 O at 1.98–2.48 Å
B ×2 at 0.4237 0.5000 0.5015; neighbours 4 O at 1.49–1.52 Å
O ×2 at 0.5316 0.5000 0.3272; neighbours 1 B at 1.52 Å, 4 Mg at 2.06–2.51 Å, 1 Na at 2.56 Å
O ×2 at 0.5276 0.5000 0.6779; neighbours 1 B at 1.52 Å, 4 Mg at 2.07–2.48 Å, 1 Na at 2.54 Å
O ×2 at 0.9963 0.5000 0.7450; neighbours 6 Mg at 1.96–2.22 Å
O ×4 at 0.2455 0.7516 0.0004; neighbours 4 Mg at 1.99–2.22 Å, 2 Na at 2.20–2.22 Å
O ×4 at 0.2884 0.6963 0.5002; neighbours 1 B at 1.49 Å, 4 Mg at 1.98–2.31 Å
Volume 152.2 Å³ per formula unit, formation energy -37.88 eV per formula unit

NaMg14BO15
Space group Pm (No. 6), 31 atoms in the conventional cell
Cell: a = 4.264 Å, b = 8.220 Å, c = 8.491 Å, β = 90.52 °
Na ×1 at 0.9988 0.0000 0.9952; neighbours 5 O at 2.13–2.69 Å
Mg ×1 at 0.9998 0.0000 0.4992; neighbours 5 O at 2.06–2.13 Å
Mg ×1 at 0.9951 0.5000 0.4946; neighbours 6 O at 1.95–2.20 Å
Mg ×2 at 0.4944 0.2569 1.0000; neighbours 6 O at 2.04–2.32 Å
Mg ×2 at 0.4996 0.2483 0.4985; neighbours 6 O at 2.04–2.17 Å
Mg ×1 at 0.5014 0.0000 0.7541; neighbours 4 O at 2.08–2.16 Å
Mg ×1 at 0.5044 0.5000 0.7462; neighbours 6 O at 2.02–2.31 Å
Mg ×1 at 0.4987 0.0000 0.2445; neighbours 6 O at 2.06–2.17 Å
Mg ×1 at 0.4830 0.5000 0.2513; neighbours 6 O at 2.03–2.14 Å
Mg ×2 at 0.0027 0.2646 0.7488; neighbours 5 O at 1.95–2.24 Å
Mg ×2 at 0.9988 0.2456 0.2506; neighbours 6 O at 2.02–2.18 Å
B ×1 at 0.9175 0.5000 0.0504; neighbours 4 O at 1.45–1.59 Å
O ×1 at 0.0029 0.5000 0.7237; neighbours 5 Mg at 1.95–2.15 Å
O ×1 at 0.9984 0.0000 0.2565; neighbours 5 Mg at 2.02–2.14 Å, 1 Na at 2.22 Å
O ×1 at 0.9844 0.5000 0.2352; neighbours 1 B at 1.59 Å, 5 Mg at 2.10–2.20 Å
O ×2 at 0.5032 0.2547 0.7539; neighbours 6 Mg at 2.02–2.17 Å
O ×2 at 0.4982 0.2506 0.2466; neighbours 6 Mg at 2.05–2.14 Å
O ×1 at 0.4990 0.0000 0.9995; neighbours 4 Mg at 2.08–2.11 Å, 2 Na at 2.13 Å
O ×1 at 0.5836 0.5000 0.0153; neighbours 1 B at 1.45 Å, 4 Mg at 2.04–2.31 Å
O ×1 at 0.5000 0.0000 0.4999; neighbours 6 Mg at 2.04–2.17 Å
O ×1 at 0.4956 0.5000 0.4899; neighbours 6 Mg at 2.03–2.18 Å
O ×2 at 0.0223 0.3267 0.0060; neighbours 1 B at 1.54 Å, 4 Mg at 2.09–2.32 Å, 1 Na at 2.69 Å
O ×2 at 0.9995 0.2519 0.4930; neighbours 6 Mg at 2.04–2.17 Å
Volume 297.6 Å³ per formula unit, formation energy -87.28 eV per formula unit